Relaxed crystal structures (calculated, machine-learned potential, ±0.05 eV per atom)

### LaGaSi
Space group I4_1md (No. 109), 12 atoms in the conventional cell
Cell: a = 4.283 Å, c = 14.363 Å
La ×4 at 0.5000 0.5000 0.3753
Ga ×4 at 0.0000 0.0000 0.4583
Si ×4 at 0.5000 0.0000 0.0413
Volume 65.9 Å³ per formula unit, formation energy -2.39 eV per formula unit
Same arrangement of atoms: LaRhAs, ErAlSi, NdGaSi, SmPtSi

---

### Na7Cr2O6
Space group C2/c (No. 15), 60 atoms in the conventional cell
Cell: a = 14.637 Å, b = 5.743 Å, c = 10.460 Å, β = 105.32 °
Na ×8 at 0.0593 0.3581 0.6510
Na ×8 at 0.1679 0.5889 0.9040
Na ×8 at 0.2267 0.0355 0.8097
Na ×4 at 0.0000 0.9242 0.7500
Cr ×8 at 0.1176 0.8944 0.5390
O ×8 at 0.0974 0.2276 0.8750
O ×8 at 0.1207 0.7235 0.6845
O ×8 at 0.1745 0.1707 0.5799
Volume 212.0 Å³ per formula unit, formation energy -25.16 eV per formula unit

---

### Ba2YTi2F11
Space group P3_2 (No. 145), 48 atoms in the conventional cell
Cell: a = 7.820 Å, c = 13.232 Å
Ba ×3 at 0.8513 0.9034 0.6733
Ba ×3 at 0.5430 0.2192 0.8416
Y ×3 at 0.5232 0.7007 0.9116
Ti ×3 at 0.0185 0.7087 0.8714
Ti ×3 at 0.1347 0.4391 0.7450
F ×3 at 0.0205 0.7829 0.0193
F ×3 at 0.9479 0.4144 0.8778
F ×3 at 0.3813 0.0999 0.4816
F ×3 at 0.8824 0.8858 0.1738
F ×3 at 0.2415 0.2536 0.1945
F ×3 at 0.6095 0.9198 0.0496
F ×3 at 0.6205 0.5435 0.0021
F ×3 at 0.3943 0.1494 0.0235
F ×3 at 0.3255 0.8255 0.9148
F ×3 at 0.2971 0.7302 0.4070
F ×3 at 0.2940 0.4037 0.8710
Volume 233.6 Å³ per formula unit, formation energy -60.96 eV per formula unit

---

### Ba4Co9La6MnO30
Space group Cmmm (No. 65), 100 atoms in the conventional cell
Cell: a = 7.759 Å, b = 7.825 Å, c = 19.054 Å
Ba ×8 at 0.7500 0.2500 0.8974
La ×4 at 0.7500 0.7500 0.5000
La ×8 at 0.7500 0.7500 0.3017
Mn ×2 at 0.5000 0.5000 0.0000
Co ×4 at 0.5000 0.0000 0.2020
Co ×2 at 0.0000 0.5000 0.0000
Co ×4 at 0.0000 0.5000 0.5977
Co ×4 at 0.5000 0.5000 0.2063
Co ×4 at 0.5000 0.5000 0.5984
O ×8 at 0.7421 0.5000 0.7848
O ×4 at 0.5000 0.5000 0.1040
O ×2 at 0.5000 0.5000 0.5000
O ×4 at 0.5000 0.5000 0.3064
O ×4 at 0.5000 0.7403 0.0000
O ×8 at 0.5000 0.7414 0.2154
O ×8 at 0.5000 0.7572 0.4043
O ×4 at 0.0000 0.5000 0.1086
O ×4 at 0.7531 0.5000 0.0000
O ×8 at 0.7565 0.5000 0.5957
O ×4 at 0.0000 0.5000 0.3057
O ×2 at 0.0000 0.5000 0.5000
Volume 578.4 Å³ per formula unit, formation energy -116.50 eV per formula unit